## Na2Ni4Mo4H5O20 polymorphs (computed, ±5 kcal/mol)

1) P1, 392.4 Å³ per formula unit, relative energy 0.0 kcal/mol; a = 5.645 Å, b = 7.532 Å, c = 9.760 Å, α = 107.9 °, β = 93.2 °, γ = 94.2 °
   Na: 6 O at 2.35–2.60 Å
   Ni: 6 O at 1.85–2.10 Å
   Mo: 4 to 5 O at 1.72–2.73 Å
   H: 1 O at 0.97–1.04 Å
   O: 0 to 2 H at 0.97–1.04 Å, 0 to 2 Ni at 1.85–2.10 Å, 0 to 2 Mo at 1.72–2.73 Å, 0 to 1 Na at 2.35–2.60 Å

2) P1, 389.8 Å³ per formula unit, relative energy 214.6 kcal/mol; a = 5.749 Å, b = 7.676 Å, c = 9.266 Å, α = 75.9 °, β = 79.4 °, γ = 86.8 °
   Na: 6 to 7 O at 2.23–3.02 Å
   Ni: 4 to 6 O at 1.92–2.10 Å
   Mo: 5 to 6 O at 1.72–2.54 Å
   H: 1 O at 0.97–1.00 Å
   O: 0 to 1 H at 0.97–1.00 Å, 0 to 1 O at 1.47–1.49 Å, 0 to 2 Ni at 1.92–2.10 Å, 0 to 1 Na at 2.23–3.02 Å, 0 to 2 Mo at 1.72–2.54 Å

3) P1, 443.4 Å³ per formula unit, relative energy 250.8 kcal/mol; a = 6.050 Å, b = 8.743 Å, c = 9.187 Å, α = 73.5 °, β = 84.6 °, γ = 72.1 °
   Na: 7 to 8 O at 2.27–2.86 Å
   Ni: 3 to 5 O at 1.79–2.16 Å, 0 to 1 Mo at 2.49–2.55 Å
   Mo: 4 to 6 O at 1.69–2.32 Å, 0 to 1 Ni at 2.49–2.55 Å
   H: 1 O at 0.97–1.01 Å
   O: 0 to 1 O at 1.49 Å, 0 to 2 Ni at 1.79–2.16 Å, 0 to 2 Mo at 1.69–2.32 Å, 0 to 1 Na at 2.27–2.86 Å, 0 to 1 H at 0.97–1.01 Å

## MgNi2Mo2O8 polymorphs (±8 kJ/mol)

a) P2, 136.3 Å³ per formula unit, relative energy 59.0 kJ/mol; a = 4.832 Å, b = 5.664 Å, c = 4.982 Å, β = 91.4 °
   Mg: 6 O at 1.97–2.10 Å
   Ni: 6 O at 1.98–2.23 Å
   Mo: 6 O at 1.82–2.19 Å
   O: 1 to 2 Mo at 1.82–2.19 Å, 1 to 2 Ni at 1.98–2.23 Å, 0 to 1 Mg at 1.97–2.10 Å

b) P1, 135.8 Å³ per formula unit, relative energy 0.0 kJ/mol; a = 4.832 Å, b = 4.960 Å, c = 5.675 Å, α = 90.3 °, β = 90.5 °, γ = 92.9 °
   Mg: 6 O at 1.94–2.23 Å
   Ni: 6 O at 2.01–2.26 Å
   Mo: 6 O at 1.83–2.19 Å, 1 Mo at 2.61 Å
   O: 0 to 1 Mg at 1.94–2.23 Å, 1 to 2 Ni at 2.01–2.26 Å, 1 to 2 Mo at 1.83–2.19 Å

c) P-1, 132.1 Å³ per formula unit, relative energy 16.2 kJ/mol; a = 4.862 Å, b = 4.902 Å, c = 5.550 Å, α = 89.8 °, β = 87.2 °, γ = 88.2 °
   Mg: 6 O at 1.89–2.27 Å
   Ni: 6 O at 1.99–2.14 Å
   Mo: 6 O at 1.77–2.11 Å, 1 Mo at 2.64 Å
   O: 1 to 2 Mo at 1.77–2.11 Å, 1 to 2 Ni at 1.99–2.14 Å, 0 to 1 Mg at 1.89–2.27 Å

## Crystal structures (±1.2 kcal/mol per atom)

### NiMo4O15
Space group P-1 (No. 2), 20 atoms in the conventional cell
Cell: a = 5.640 Å, b = 6.987 Å, c = 7.428 Å, α = 87.45 °, β = 74.42 °, γ = 85.78 °
Ni ×1; neighbours 6 O at 1.97–2.16 Å
Mo ×2; neighbours 6 O at 1.72–2.30 Å
Mo ×2; neighbours 5 O at 1.71–2.15 Å
O ×2; neighbours 1 Mo at 1.72 Å, 1 Ni at 2.16 Å
O ×2; neighbours 1 Mo at 1.72 Å, 1 Ni at 1.97 Å
O ×1; neighbours 2 Mo at 1.89 Å
O ×2; neighbours 2 Mo at 1.87–1.94 Å
O ×2; neighbours 3 Mo at 1.89–2.18 Å
O ×2; neighbours 2 Mo at 1.71–2.30 Å
O ×2; neighbours 1 Mo at 1.73 Å, 1 Ni at 1.97 Å
O ×2; neighbours 1 O at 1.21 Å
Volume 281.1 Å³ per formula unit, formation energy -769 kcal/mol

---

### CeY
Space group P-6m2 (No. 187), 2 atoms in the conventional cell
Cell: a = 3.580 Å, c = 5.851 Å
Ce ×1; neighbours 6 Ce at 3.58 Å, 6 Y at 3.58 Å
Y ×1; neighbours 6 Y at 3.58 Å, 6 Ce at 3.58 Å
Volume 64.9 Å³ per formula unit, formation energy 1 kcal/mol
Same arrangement of atoms: MnRu, DyHo, WRu, LaDy

---

### MgIn3
Space group I4/mmm (No. 139), 8 atoms in the conventional cell
Cell: a = 4.514 Å, c = 9.366 Å
Mg ×2; neighbours 12 In at 3.19–3.25 Å
In ×2; neighbours 4 Mg at 3.19 Å, 8 In at 3.25 Å
In ×4; neighbours 8 In at 3.19–3.25 Å, 4 Mg at 3.25 Å
Volume 95.4 Å³ per formula unit, formation energy -5 kcal/mol
Same arrangement of atoms: Dy3Lu, KPm3, Co3Cu, PdCd3

---

### MnRh2Si
Space group Fm-3m (No. 225), 16 atoms in the conventional cell
Cell: a = 5.935 Å
Mn ×4; neighbours 8 Rh at 2.57 Å, 6 Si at 2.97 Å
Si ×4; neighbours 8 Rh at 2.57 Å, 6 Mn at 2.97 Å
Rh ×8; neighbours 4 Mn at 2.57 Å, 4 Si at 2.57 Å, 6 Rh at 2.97 Å
Volume 52.3 Å³ per formula unit, formation energy -60 kcal/mol
Same arrangement of atoms: LiLu2Re, ScPt2Sn, TiPt2Zn, Ta2FeRu

## Mg6MoNi polymorphs (±1.2 kcal/mol)

a) Amm2, 148.4 Å³ per formula unit, energy above the lowest 4.5 kcal/mol
   Mg: 1 Ni at 2.75 Å, 8 Mg at 2.79–3.09 Å, 2 Mo at 2.95 Å
   Mg: 10 Mg at 2.91–3.09 Å, 2 Ni at 2.94 Å
   Mg: 8 Mg at 2.85–3.08 Å, 2 Mo at 2.89–3.21 Å, 2 Ni at 3.02 Å
   Mg: 10 Mg at 2.91–3.08 Å, 2 Mo at 2.94 Å
   Ni: 2 Mo at 2.70 Å, 8 Mg at 2.75–3.02 Å
   Mo: 2 Ni at 2.70 Å, 10 Mg at 2.89–3.21 Å

b) Pm, 149.2 Å³ per formula unit, energy above the lowest 0.0 kcal/mol
   Mg: 9 Mg at 2.91–3.19 Å, 2 Mo at 2.95–3.01 Å, 1 Ni at 3.05 Å
   Mg: 2 Ni at 2.70–3.25 Å, 9 Mg at 2.83–3.18 Å, 1 Mo at 3.03 Å
   Mg: 9 Mg at 2.84–3.50 Å, 2 Ni at 2.85 Å, 2 Mo at 3.04 Å
   Mg: 9 Mg at 2.77–3.50 Å, 2 Ni at 2.80 Å, 2 Mo at 2.95 Å
   Mg: 8 Mg at 2.77–3.17 Å, 2 Ni at 2.84 Å, 2 Mo at 2.90 Å
   Mg: 8 Mg at 2.79–3.09 Å, 2 Mo at 3.01 Å
   Ni: 1 Mo at 2.51 Å, 9 Mg at 2.70–3.25 Å
   Mo: 1 Ni at 2.51 Å, 11 Mg at 2.90–3.04 Å